# Crystal structures of LiMg14Mo (computed, machine-learned potential, ±7 meV/atom)

1) P4/mmm, 339.4 Å³ per formula unit, energy above the lowest 0 meV/atom; a = 6.148 Å, c = 8.978 Å
   Li (0.000, 0.000, 0.500): 12 Mg at 3.07–3.11 Å
   Mg (0.000, 0.000, 0.000): 12 Mg at 3.07–3.25 Å
   Mg (0.500, 0.500, 0.000): 12 Mg at 3.07–3.15 Å
   Mg (0.500, 0.000, 0.500): 8 Mg at 3.05 Å, 2 Mo at 3.07 Å, 2 Li at 3.07 Å
   Mg (0.500, 0.000, 0.000): 12 Mg at 3.07–3.20 Å
   Mg (0.259, 0.741, 0.739): 10 Mg at 2.97–3.25 Å, 1 Mo at 3.00 Å, 1 Li at 3.11 Å
   Mo (0.500, 0.500, 0.500): 12 Mg at 3.00–3.07 Å
2) P-6m2, 340.9 Å³ per formula unit, energy above the lowest 14 meV/atom; a = 6.277 Å, c = 9.991 Å
   Li (0.667, 0.333, 0.000): 12 Mg at 3.12–3.14 Å
   Mg (0.671, 0.835, 0.000): 10 Mg at 3.07–3.18 Å, 2 Li at 3.14 Å
   Mg (0.666, 0.833, 0.500): 10 Mg at 3.04–3.15 Å, 2 Mo at 3.14 Å
   Mg (0.827, 0.173, 0.259): 1 Mo at 2.97 Å, 10 Mg at 3.02–3.26 Å, 1 Li at 3.12 Å
   Mg (0.333, 0.667, 0.247): 12 Mg at 3.07–3.14 Å
   Mo (0.667, 0.333, 0.500): 12 Mg at 2.97–3.14 Å

---

# Crystal structures of LiMg14Nb (±10 kJ/mol)

a) P-6m2, 347.3 Å³ per formula unit, energy above the lowest 0.0 kJ/mol
   Li: 12 Mg at 3.11–3.16 Å
   Mg: 10 to 12 Mg at 3.06–3.27 Å, 0 to 2 Li at 3.11–3.16 Å, 0 to 2 Nb at 3.03–3.16 Å
   Nb: 12 Mg at 3.03–3.16 Å
b) Amm2, 348.3 Å³ per formula unit, energy above the lowest 26.8 kJ/mol
   Li: 10 Mg at 2.99–3.15 Å, 2 Nb at 3.25 Å
   Mg: 8 to 12 Mg at 3.03–3.33 Å, 0 to 2 Nb at 2.97–3.15 Å, 0 to 2 Li at 2.99–3.15 Å
   Nb: 10 Mg at 2.97–3.15 Å, 2 Li at 3.25 Å

---

# Crystal structures of LiMg14Ni

1) Amm2, 337.9 Å³ per formula unit, relative energy 0.0 kJ/mol
   Li: 10 Mg at 2.86–3.26 Å
   Mg: 8 to 12 Mg at 2.96–3.32 Å, 0 to 1 Ni at 2.83–2.94 Å, 0 to 2 Li at 2.86–3.26 Å
   Ni: 8 Mg at 2.83–2.94 Å
2) P-6m2, 337.2 Å³ per formula unit, relative energy 2.3 kJ/mol
   Li: 12 Mg at 3.12–3.14 Å
   Mg: 10 to 12 Mg at 3.01–3.23 Å, 0 to 2 Ni at 2.94–3.12 Å, 0 to 2 Li at 3.12–3.14 Å
   Ni: 12 Mg at 2.94–3.12 Å

---

# Crystal structures of LiMg14SbO16 (±5 kcal/mol)

a) Pmm2, 307.3 Å³ per formula unit, energy above the lowest 0.0 kcal/mol; a = 8.446 Å, b = 8.451 Å, c = 4.305 Å
   Li: 6 O at 2.05–2.20 Å
   Mg: 6 O at 1.96–2.29 Å
   Sb: 6 O at 1.91–2.40 Å
   O: 4 to 6 Mg at 1.96–2.29 Å, 0 to 2 Li at 2.05–2.20 Å, 0 to 2 Sb at 1.91–2.40 Å
b) P4mm, 307.8 Å³ per formula unit, energy above the lowest 2.3 kcal/mol; a = 8.456 Å, c = 4.304 Å
   Li: 6 O at 2.15–2.17 Å
   Mg: 6 O at 2.01–2.25 Å
   Sb: 6 O at 1.91–2.40 Å
   O: 4 to 6 Mg at 2.01–2.25 Å, 0 to 2 Li at 2.15–2.17 Å, 0 to 2 Sb at 1.91–2.40 Å